## Crystal structures (calculated, from a machine-learned potential, ±0.07 eV per atom)

### Pu6Co
Space group I4/mcm (No. 140), 28 atoms in the conventional cell
Cell: a = 11.031 Å, c = 5.316 Å
Pu ×8 at 0.5995 0.0995 0.0000; neighbours 15 Pu at 3.07–4.36 Å
Pu ×16 at 0.5977 0.7040 0.0000; neighbours 2 Co at 2.83 Å, 14 Pu at 3.07–4.40 Å
Co ×4 at 0.5000 0.5000 0.2500; neighbours 2 Co at 2.66 Å, 8 Pu at 2.83 Å
Volume 161.7 Å³ per formula unit, formation energy -0.18 eV per formula unit

### Pu2Co17
Space group P6_3/mmc (No. 194), 38 atoms in the conventional cell
Cell: a = 8.289 Å, c = 8.047 Å
Pu ×2 at 0.0000 0.0000 0.7500; neighbours 18 Co at 2.93–3.24 Å, 2 Pu at 4.02 Å
Pu ×2 at 0.3333 0.6667 0.7500; neighbours 20 Co at 2.85–3.13 Å
Co ×12 at 0.3750 0.0470 0.7500; neighbours 10 Co at 2.33–2.67 Å, 2 Pu at 2.93–2.99 Å
Co ×6 at 0.0000 0.5000 0.5000; neighbours 10 Co at 2.38–2.54 Å, 2 Pu at 3.13 Å
Co ×12 at 0.1663 0.3326 0.9777; neighbours 9 Co at 2.40–2.61 Å, 3 Pu at 3.01–3.24 Å
Co ×4 at 0.6667 0.3333 0.8954; neighbours 13 Co at 2.34–2.67 Å, 1 Pu at 2.85 Å
Volume 239.4 Å³ per formula unit, formation energy -0.12 eV per formula unit

### Pu3Co
Space group Cmcm (No. 63), 16 atoms in the conventional cell
Cell: a = 3.539 Å, b = 11.146 Å, c = 9.130 Å
Pu ×4 at 0.5000 0.0768 0.2500; neighbours 3 Co at 2.78–3.43 Å, 12 Pu at 3.39–3.65 Å
Pu ×8 at 0.5000 0.3645 0.0582; neighbours 3 Co at 2.71–3.18 Å, 11 Pu at 3.20–3.65 Å
Co ×4 at 0.0000 0.2693 0.2500; neighbours 9 Pu at 2.71–3.43 Å
Volume 90.0 Å³ per formula unit, formation energy -0.27 eV per formula unit

### Rb2Co3S4
Space group Ibam (No. 72), 36 atoms in the conventional cell
Cell: a = 5.631 Å, b = 11.030 Å, c = 13.269 Å
Rb ×8 at 0.7676 0.1204 0.5000; neighbours 8 S at 3.39–3.51 Å
Co ×4 at 0.5000 0.0000 0.7500; neighbours 4 S at 2.32 Å
Co ×8 at 0.0000 0.2299 0.7500; neighbours 4 S at 2.30–2.36 Å
S ×16 at 0.2776 0.8673 0.1521; neighbours 3 Co at 2.30–2.36 Å, 4 Rb at 3.39–3.51 Å
Volume 206.0 Å³ per formula unit, formation energy -7.20 eV per formula unit

### Rb2CoS2
Space group Ibam (No. 72), 20 atoms in the conventional cell
Cell: a = 6.878 Å, b = 13.031 Å, c = 6.207 Å
Rb ×8 at 0.8383 0.6479 0.0000; neighbours 6 S at 3.32–3.61 Å
Co ×4 at 0.5000 0.5000 0.2500; neighbours 4 S at 2.35 Å
S ×8 at 0.3223 0.5977 0.0000; neighbours 2 Co at 2.35 Å, 6 Rb at 3.32–3.61 Å
Volume 139.1 Å³ per formula unit, formation energy -5.17 eV per formula unit

### RbCo2Se2
Space group I4/mmm (No. 139), 10 atoms in the conventional cell
Cell: a = 3.857 Å, c = 14.410 Å
Rb ×2 at 0.0000 0.0000 0.0000; neighbours 8 Se at 3.44 Å
Co ×4 at 0.0000 0.5000 0.2500; neighbours 4 Se at 2.44 Å
Se ×4 at 0.0000 0.0000 0.3541; neighbours 4 Co at 2.44 Å, 4 Rb at 3.44 Å
Volume 107.2 Å³ per formula unit, formation energy -3.07 eV per formula unit